Relaxed crystal structure (calculated, from a machine-learned potential, ±0.7 kcal/mol per atom)

BaYF5
Space group P-1 (No. 2), 42 atoms in the conventional cell
Cell: a = 7.455 Å, b = 8.398 Å, c = 10.767 Å, α = 77.46 °, β = 74.59 °, γ = 71.22 °
Ba ×2 at 0.2144 0.2162 0.5944
Ba ×2 at 0.2922 0.4809 0.2287
Ba ×2 at 0.7673 0.1613 0.0713
Y ×2 at 0.2307 0.3237 0.9312
Y ×2 at 0.2649 0.6648 0.5764
Y ×2 at 0.2816 0.9863 0.2571
F ×2 at 0.9655 0.0997 0.3473
F ×2 at 0.0080 0.4148 0.1094
F ×2 at 0.3807 0.2022 0.1045
F ×2 at 0.2874 0.1790 0.3576
F ×2 at 0.0095 0.2587 0.8549
F ×2 at 0.0253 0.5530 0.6023
F ×2 at 0.1379 0.0748 0.0772
F ×2 at 0.1571 0.7635 0.3744
F ×2 at 0.3814 0.0890 0.8074
F ×2 at 0.3913 0.4484 0.4566
F ×2 at 0.4030 0.7710 0.1343
F ×2 at 0.3190 0.4255 0.7229
F ×2 at 0.6574 0.4828 0.0366
F ×2 at 0.6250 0.2616 0.2842
F ×2 at 0.6018 0.1386 0.5575
Volume 101.5 Å³ per formula unit, formation energy -704 kcal/mol